Crystal structures (calculated, machine-learned potential, ±6 kJ/mol per atom)

UH2O4
Space group Pbca (No. 61), 28 atoms in the conventional cell
Cell: a = 5.400 Å, b = 6.035 Å, c = 10.642 Å
U ×4 at 0.5000 0.0000 0.0000
H ×8 at 0.4362 0.4540 0.7462
O ×8 at 0.5741 0.4972 0.6923
O ×8 at 0.7103 0.3312 0.9743
Volume 86.7 Å³ per formula unit, formation energy -1499 kJ/mol

---

GdPt2Cd
Space group Fm-3m (No. 225), 16 atoms in the conventional cell
Cell: a = 6.725 Å
Gd ×4 at 0.5000 0.5000 0.5000
Cd ×4 at 0.0000 0.0000 0.0000
Pt ×8 at 0.7500 0.2500 0.7500
Volume 76.0 Å³ per formula unit, formation energy -296 kJ/mol

---

PmPa
Space group P-6m2 (No. 187), 2 atoms in the conventional cell
Cell: a = 3.300 Å, c = 5.844 Å
Pm ×1 at 0.3333 0.6667 0.5000
Pa ×1 at 0.6667 0.3333 0.0000
Volume 55.1 Å³ per formula unit, formation energy 29 kJ/mol

---

Co5Fe3O16
Space group P2/m (No. 10), 24 atoms in the conventional cell
Cell: a = 4.662 Å, b = 2.806 Å, c = 18.338 Å, β = 96.64 °
Fe ×2 at 0.8839 0.0000 0.1279
Fe ×1 at 0.0000 0.5000 0.0000
Co ×2 at 0.3647 0.0000 0.6235
Co ×1 at 0.5000 0.5000 0.5000
Co ×2 at 0.7675 0.5000 0.2528
O ×2 at 0.0833 0.0000 0.6885
O ×2 at 0.5136 0.5000 0.6840
O ×2 at 0.6497 0.0000 0.5601
O ×2 at 0.2152 0.5000 0.5637
O ×2 at 0.6108 0.0000 0.1912
O ×2 at 0.0507 0.5000 0.1848
O ×2 at 0.1632 0.0000 0.0589
O ×2 at 0.7230 0.5000 0.0669
Volume 238.3 Å³ per formula unit, formation energy -2324 kJ/mol

---

CsYbCl3
Space group Pm-3m (No. 221), 5 atoms in the conventional cell
Cell: a = 5.405 Å
Cs ×1 at 0.5000 0.5000 0.5000
Yb ×1 at 0.0000 0.0000 0.0000
Cl ×3 at 0.0000 0.0000 0.5000
Volume 157.9 Å³ per formula unit, formation energy -1246 kJ/mol

---

ScBC
Space group P6_3/mmc (No. 194), 6 atoms in the conventional cell
Cell: a = 2.906 Å, c = 7.258 Å
Sc ×2 at 0.0000 0.0000 0.0000
B ×2 at 0.6667 0.3333 0.2500
C ×2 at 0.6667 0.3333 0.7500
Volume 26.5 Å³ per formula unit, formation energy -191 kJ/mol